# Crystal structures (computed, from a machine-learned potential, ±6 kJ/mol per atom)

### CuNd3GeS7
Space group P6_3 (No. 173), 24 atoms in the conventional cell
Cell: a = 10.074 Å, c = 5.754 Å
Nd ×6 at 0.8726 0.6432 0.2492; neighbours 8 S at 2.81–3.10 Å
Cu ×2 at 0.0000 0.0000 0.7204; neighbours 3 S at 2.26 Å
Ge ×2 at 0.3333 0.6667 0.3325; neighbours 4 S at 2.17–2.22 Å
S ×6 at 0.0913 0.2552 0.2339; neighbours 1 Cu at 2.26 Å, 4 Nd at 2.81–3.10 Å
S ×6 at 0.4168 0.5197 0.4858; neighbours 1 Ge at 2.22 Å, 3 Nd at 2.85–3.00 Å
S ×2 at 0.6667 0.3333 0.4550; neighbours 1 Ge at 2.17 Å, 3 Nd at 3.00 Å
Volume 252.9 Å³ per formula unit, formation energy -2026 kJ/mol
Same arrangement of atoms: CuGd3SiS7, CuCe3GeSe7, CuSm3SiSe7, CuY3SiS7

### Ni2CuGe
Space group I4/mmm (No. 139), 8 atoms in the conventional cell
Cell: a = 3.706 Å, c = 6.685 Å
Cu ×2 at 0.5000 0.5000 0.5000; neighbours 8 Ni at 2.50 Å, 4 Ge at 2.62 Å
Ni ×4 at 0.5000 0.0000 0.2500; neighbours 4 Ge at 2.50 Å, 4 Cu at 2.50 Å, 4 Ni at 2.62 Å
Ge ×2 at 0.0000 0.0000 0.5000; neighbours 8 Ni at 2.50 Å, 4 Cu at 2.62 Å
Volume 45.9 Å³ per formula unit, formation energy -95 kJ/mol
Same arrangement of atoms: NaYPb2, ScHg2In, PdPtCd2, MnPtZn2

### Cu4NiGe2S7
Space group P1 (No. 1), 14 atoms in the conventional cell
Cell: a = 5.316 Å, b = 6.382 Å, c = 8.293 Å, α = 97.43 °, β = 91.15 °, γ = 114.13 °
Cu ×1 at 0.8373 0.7143 0.5667; neighbours 4 S at 2.28–2.34 Å
Cu ×1 at 0.1283 0.2792 0.4356; neighbours 4 S at 2.28–2.31 Å
Cu ×1 at 0.2829 0.5823 0.8595; neighbours 4 S at 2.29–2.31 Å
Cu ×1 at 0.7045 0.4242 0.1409; neighbours 4 S at 2.29 Å
Ni ×1 at 0.0117 0.0252 0.0081; neighbours 4 S at 2.27–2.31 Å
Ge ×1 at 0.5896 0.1471 0.7157; neighbours 4 S at 2.19–2.30 Å
Ge ×1 at 0.4241 0.8458 0.2809; neighbours 4 S at 2.19–2.30 Å
S ×1 at 0.2552 0.9925 0.5004; neighbours 2 Ge at 2.30 Å, 2 Cu at 2.31–2.34 Å
S ×1 at 0.6835 0.8629 0.7897; neighbours 1 Ge at 2.22 Å, 2 Cu at 2.29 Å, 1 Ni at 2.30 Å
S ×1 at 0.8011 0.1314 0.2188; neighbours 1 Ge at 2.21 Å, 1 Ni at 2.27 Å, 2 Cu at 2.29 Å
S ×1 at 0.9515 0.4303 0.6443; neighbours 1 Ge at 2.19 Å, 3 Cu at 2.28–2.29 Å
S ×1 at 0.5118 0.5616 0.3509; neighbours 1 Ge at 2.19 Å, 3 Cu at 2.28–2.30 Å
S ×1 at 0.3964 0.2839 0.9132; neighbours 1 Ge at 2.22 Å, 1 Ni at 2.27 Å, 2 Cu at 2.30 Å
S ×1 at 0.0974 0.7193 0.0754; neighbours 1 Ge at 2.23 Å, 2 Cu at 2.30 Å, 1 Ni at 2.31 Å
Volume 253.8 Å³ per formula unit, formation energy -621 kJ/mol

### UNiCuGe2
Space group I-4m2 (No. 119), 10 atoms in the conventional cell
Cell: a = 4.024 Å, c = 9.997 Å
U ×2 at 0.0000 0.0000 0.5000; neighbours 10 Ge at 3.10–3.77 Å, 4 Ni at 3.21 Å, 4 Cu at 3.21 Å, 4 U at 4.02 Å
Cu ×2 at 0.5000 0.0000 0.7500; neighbours 4 Ge at 2.38 Å, 4 Ni at 2.85 Å, 4 U at 3.21 Å
Ni ×2 at 0.0000 0.5000 0.7500; neighbours 4 Ge at 2.38 Å, 4 Cu at 2.85 Å, 4 U at 3.21 Å
Ge ×4 at 0.5000 0.5000 0.6230; neighbours 2 Ni at 2.38 Å, 2 Cu at 2.38 Å, 1 Ge at 2.46 Å, 5 U at 3.10–3.77 Å
Volume 80.9 Å³ per formula unit, formation energy -234 kJ/mol
Same arrangement of atoms: EuPdAuSi2, TbRuRhSi2, LaMnFeGe2, UCoNiGe2

### U2NiCu3Ge4
Space group P-4m2 (No. 115), 10 atoms in the conventional cell
Cell: a = 4.027 Å, c = 10.126 Å
U ×2 at 0.0000 0.5000 0.7539; neighbours 10 Ge at 3.10–3.92 Å, 6 Cu at 3.20–3.27 Å, 2 Ni at 3.20 Å, 4 U at 4.03 Å
Cu ×1 at 0.5000 0.5000 0.5000; neighbours 4 Ge at 2.42 Å, 4 Cu at 2.85 Å, 4 U at 3.27 Å
Cu ×1 at 0.5000 0.5000 0.0000; neighbours 4 Ge at 2.38 Å, 4 Ni at 2.85 Å, 4 U at 3.20 Å
Cu ×1 at 0.0000 0.0000 0.5000; neighbours 4 Ge at 2.42 Å, 4 Cu at 2.85 Å, 4 U at 3.27 Å
Ni ×1 at 0.0000 0.0000 0.0000; neighbours 4 Ge at 2.38 Å, 4 Cu at 2.85 Å, 4 U at 3.20 Å
Ge ×2 at 0.5000 0.0000 0.8755; neighbours 2 Cu at 2.38 Å, 2 Ni at 2.38 Å, 1 Ge at 2.46 Å, 5 U at 3.10–3.75 Å
Ge ×2 at 0.0000 0.5000 0.3672; neighbours 4 Cu at 2.42 Å, 1 Ge at 2.46 Å, 5 U at 3.10–3.92 Å
Volume 164.2 Å³ per formula unit, formation energy -422 kJ/mol
Same arrangement of atoms: La2IrRh3Ge4

### NpCu2Ge2
Space group I4/mmm (No. 139), 10 atoms in the conventional cell
Cell: a = 4.050 Å, c = 10.222 Å
Np ×2 at 0.0000 0.0000 0.0000; neighbours 8 Ge at 3.12 Å, 8 Cu at 3.26 Å, 4 Np at 4.05 Å
Cu ×4 at 0.0000 0.5000 0.7500; neighbours 4 Ge at 2.42 Å, 4 Cu at 2.86 Å, 4 Np at 3.26 Å
Ge ×4 at 0.0000 0.0000 0.6201; neighbours 4 Cu at 2.42 Å, 1 Ge at 2.46 Å, 4 Np at 3.12 Å
Volume 83.8 Å³ per formula unit, formation energy -203 kJ/mol
Same arrangement of atoms: SrAg2Si2, GdAg2Si2, YbPd2Si2, PuAu2Si2


# Crystal structures (±0.7 kcal/mol per atom)

### CuGeO3
Space group P-1 (No. 2), 10 atoms in the conventional cell
Cell: a = 3.022 Å, b = 3.033 Å, c = 11.327 Å, α = 84.01 °, β = 84.34 °, γ = 78.24 °
Cu ×1 at 0.5000 0.0000 0.5000
Cu ×1 at 0.0000 0.5000 0.0000
Ge ×2 at 0.5409 0.2887 0.7506
O ×2 at 0.1511 0.9101 0.7508
O ×2 at 0.6764 0.4246 0.5980
O ×2 at 0.5726 0.3307 0.9028
Volume 50.4 Å³ per formula unit, formation energy -152 kcal/mol

### CuGeO3
Space group Pmma (No. 51), 10 atoms in the conventional cell
Cell: a = 8.389 Å, b = 2.939 Å, c = 4.802 Å
Cu ×2 at 0.5000 0.0000 0.0000
Ge ×2 at 0.2500 0.5000 0.4278
O ×4 at 0.5814 0.5000 0.7812
O ×2 at 0.7500 0.0000 0.3659
Volume 59.2 Å³ per formula unit, formation energy -176 kcal/mol

### CuGeO3
Space group P2_1/c (No. 14), 20 atoms in the conventional cell
Cell: a = 4.825 Å, b = 6.743 Å, c = 6.201 Å, β = 93.17 °
Cu ×2 at 0.5000 0.0000 0.0000
Cu ×2 at 0.5000 0.5000 0.0000
Ge ×4 at 0.0019 0.2031 0.7472
O ×4 at 0.6534 0.8840 0.2534
O ×4 at 0.8246 0.2009 0.0013
O ×4 at 0.8418 0.9554 0.6882
Volume 50.4 Å³ per formula unit, formation energy -170 kcal/mol